Relaxed crystal structures (computed, ±0.05 eV/atom)

### Na2Ga4Hf4Si3S9O48
Space group P1 (No. 1), 210 atoms in the conventional cell
Cell: a = 8.497 Å, b = 14.661 Å, c = 22.664 Å, α = 90.45 °, β = 90.21 °, γ = 90.19 °
Na: neighbours 6 to 7 O at 2.25–3.01 Å
Hf: neighbours 6 O at 1.87–2.23 Å
Ga: neighbours 5 to 6 O at 1.76–2.25 Å
Si: neighbours 4 O at 1.58–1.65 Å
S: neighbours 4 O at 1.43–1.51 Å
O: neighbours 0 to 1 Si at 1.58–1.65 Å, 0 to 1 Ga at 1.76–2.25 Å, 0 to 2 Na at 2.25–3.01 Å, 0 to 1 Hf at 1.87–2.23 Å, 0 to 1 S at 1.43–1.51 Å
Volume 941.0 Å³ per formula unit, formation energy -2.257 eV/atom

---

### NaGaHfSiS2O12
Space group Cc (No. 9), 216 atoms in the conventional cell
Cell: a = 14.992 Å, b = 8.609 Å, c = 22.387 Å, β = 90.06 °
Na ×4 at 0.0747 0.0477 0.4882; neighbours 5 O at 2.27–2.52 Å
Na ×4 at 0.1656 0.5138 0.1601; neighbours 6 O at 2.28–2.75 Å
Na ×4 at 0.3568 0.0019 0.8304; neighbours 5 O at 2.24–2.62 Å
Hf ×4 at 0.0026 0.0089 0.6420; neighbours 6 O at 1.90–2.17 Å
Hf ×4 at 0.1584 0.4882 0.3093; neighbours 6 O at 1.91–2.25 Å
Hf ×4 at 0.3359 0.0202 0.9817; neighbours 6 O at 1.97–2.15 Å
Ga ×4 at 0.4838 0.4797 0.3499; neighbours 5 O at 1.79–2.16 Å
Ga ×4 at 0.1502 0.5565 0.0151; neighbours 5 O at 1.80–2.06 Å
Ga ×4 at 0.3310 0.9963 0.6888; neighbours 6 O at 1.80–2.17 Å
Si ×4 at 0.4918 0.7978 0.7509; neighbours 4 O at 1.61–1.64 Å
Si ×4 at 0.0167 0.3142 0.4142; neighbours 4 O at 1.60–1.63 Å
Si ×4 at 0.1978 0.8498 0.0857; neighbours 4 O at 1.59–1.64 Å
S ×4 at 0.3527 0.3531 0.7513; neighbours 4 O at 1.45–1.48 Å
S ×4 at 0.1454 0.8711 0.7476; neighbours 4 O at 1.44–1.49 Å
S ×4 at 0.1636 0.7463 0.4240; neighbours 4 O at 1.44–1.48 Å
S ×4 at 0.3087 0.3347 0.4129; neighbours 4 O at 1.45–1.50 Å
S ×4 at 0.3240 0.2925 0.0905; neighbours 4 O at 1.44–1.49 Å
S ×4 at 0.4824 0.8708 0.0835; neighbours 4 O at 1.45–1.48 Å
O ×4 at 0.0004 0.1821 0.6946; neighbours 1 Si at 1.61 Å, 1 Hf at 1.90 Å
O ×4 at 0.4090 0.3913 0.7002; neighbours 1 S at 1.46 Å, 1 Hf at 2.17 Å
O ×4 at 0.1045 0.8945 0.6886; neighbours 1 S at 1.47 Å, 1 Hf at 2.09 Å
O ×4 at 0.4813 0.2964 0.3126; neighbours 1 Si at 1.61 Å, 1 Ga at 1.79 Å
O ×4 at 0.0898 0.0717 0.2953; neighbours 1 S at 1.44 Å, 1 Ga at 2.16 Å
O ×4 at 0.3960 0.6066 0.3080; neighbours 1 S at 1.47 Å, 1 Ga at 1.95 Å
O ×4 at 0.1873 0.6714 0.3667; neighbours 1 S at 1.48 Å, 1 Hf at 2.08 Å
O ×4 at 0.0694 0.4043 0.3610; neighbours 1 Si at 1.63 Å, 1 Hf at 1.91 Å
O ×4 at 0.2642 0.3639 0.3555; neighbours 1 S at 1.47 Å, 1 Hf at 2.17 Å
O ×4 at 0.1335 0.3688 0.9677; neighbours 1 S at 1.46 Å, 1 Ga at 1.95 Å
O ×4 at 0.2588 0.6030 0.9630; neighbours 1 S at 1.45 Å, 1 Ga at 2.04 Å
O ×4 at 0.0699 0.6762 0.9769; neighbours 1 Si at 1.62 Å, 1 Ga at 1.80 Å, 1 Na at 2.39 Å
O ×4 at 0.3633 0.1845 0.0459; neighbours 1 S at 1.49 Å, 1 Hf at 2.06 Å
O ×4 at 0.2337 0.9297 0.0244; neighbours 1 Si at 1.63 Å, 1 Hf at 1.97 Å, 1 Na at 2.52 Å
O ×4 at 0.4296 0.8906 0.0280; neighbours 1 S at 1.48 Å, 1 Hf at 2.07 Å
O ×4 at 0.3174 0.7867 0.6482; neighbours 1 S at 1.46 Å, 1 Ga at 2.03 Å
O ×4 at 0.4376 0.0667 0.6355; neighbours 1 S at 1.45 Å, 1 Ga at 2.09 Å
O ×4 at 0.2545 0.1054 0.6432; neighbours 1 Si at 1.59 Å, 1 Ga at 1.80 Å
O ×4 at 0.3893 0.5783 0.5949; neighbours 1 S at 1.48 Å, 1 Hf at 2.09 Å
O ×4 at 0.4974 0.2968 0.5895; neighbours 1 S at 1.47 Å, 1 Hf at 2.17 Å
O ×4 at 0.0943 0.0878 0.5887; neighbours 1 Si at 1.64 Å, 1 Hf at 1.94 Å, 1 Na at 2.29 Å
O ×4 at 0.0952 0.8615 0.4154; neighbours 1 S at 1.44 Å, 1 Na at 2.31 Å
O ×4 at 0.0113 0.1310 0.4018; neighbours 1 Si at 1.60 Å, 1 Ga at 1.79 Å, 1 Na at 2.27 Å
O ×4 at 0.3977 0.4020 0.4134; neighbours 1 S at 1.45 Å, 1 Ga at 2.03 Å
O ×4 at 0.0845 0.6019 0.2526; neighbours 1 Si at 1.64 Å, 1 Hf at 1.95 Å, 1 Na at 2.52 Å
O ×4 at 0.1572 0.3001 0.2513; neighbours 1 S at 1.49 Å, 1 Hf at 2.08 Å, 1 Na at 2.75 Å
O ×4 at 0.2684 0.5580 0.2469; neighbours 1 S at 1.48 Å, 1 Hf at 2.25 Å, 1 Na at 2.51 Å
O ×4 at 0.2387 0.3509 0.0717; neighbours 1 S at 1.44 Å, 1 Na at 2.66 Å
O ×4 at 0.1958 0.6626 0.0782; neighbours 1 Si at 1.62 Å, 1 Ga at 1.82 Å, 1 Na at 2.28 Å
O ×4 at 0.0679 0.4513 0.0769; neighbours 1 S at 1.46 Å, 1 Ga at 2.06 Å, 1 Na at 2.43 Å
O ×4 at 0.2467 0.1805 0.9448; neighbours 1 S at 1.47 Å, 1 Hf at 2.09 Å
O ×4 at 0.3163 0.8381 0.9175; neighbours 1 S at 1.50 Å, 1 Hf at 2.15 Å, 1 Na at 2.48 Å
O ×4 at 0.4201 0.1020 0.9193; neighbours 1 Si at 1.62 Å, 1 Hf at 2.01 Å, 1 Na at 2.37 Å
O ×4 at 0.4091 0.9144 0.7428; neighbours 1 Si at 1.61 Å, 1 Ga at 1.82 Å, 1 Na at 2.24 Å
O ×4 at 0.3349 0.1871 0.7521; neighbours 1 S at 1.45 Å, 1 Ga at 2.17 Å, 1 Na at 2.39 Å
O ×4 at 0.2334 0.9428 0.7504; neighbours 1 S at 1.46 Å, 1 Ga at 2.06 Å, 1 Na at 2.62 Å
Volume 240.8 Å³ per formula unit, formation energy -2.358 eV/atom

---

### Na14Ga4Hf4Si9S3O48
Space group P1 (No. 1), 246 atoms in the conventional cell
Cell: a = 8.940 Å, b = 15.492 Å, c = 21.760 Å, α = 89.16 °, β = 89.98 °, γ = 89.99 °
Na: neighbours 5 to 8 O at 2.27–3.05 Å
Hf: neighbours 6 O at 1.93–2.30 Å
Ga: neighbours 5 to 6 O at 1.82–2.32 Å
Si: neighbours 4 O at 1.60–1.66 Å
S: neighbours 4 O at 1.44–1.51 Å
O: neighbours 0 to 1 Si at 1.60–1.66 Å, 0 to 1 Ga at 1.82–2.32 Å, 0 to 3 Na at 2.27–3.05 Å, 0 to 1 S at 1.44–1.51 Å, 0 to 1 Hf at 1.93–2.30 Å
Volume 1004.5 Å³ per formula unit, formation energy -2.685 eV/atom

---

### Na6Ga4Hf4Si5S7O48
Space group P1 (No. 1), 222 atoms in the conventional cell
Cell: a = 8.716 Å, b = 15.031 Å, c = 22.258 Å, α = 88.90 °, β = 89.11 °, γ = 89.71 °
Na: neighbours 5 to 9 O at 2.26–3.03 Å
Hf: neighbours 6 O at 1.91–2.37 Å
Ga: neighbours 4 to 6 O at 1.74–2.32 Å
Si: neighbours 4 O at 1.57–1.66 Å
S: neighbours 4 O at 1.42–1.51 Å
O: neighbours 0 to 1 S at 1.42–1.51 Å, 0 to 1 Ga at 1.74–2.32 Å, 0 to 2 Na at 2.26–3.03 Å, 0 to 1 Hf at 1.91–2.37 Å, 0 to 1 Si at 1.57–1.66 Å
Volume 971.7 Å³ per formula unit, formation energy -2.421 eV/atom

---

### Na3GaHfSi2SO12
Space group Cc (No. 9), 80 atoms in the conventional cell
Cell: a = 15.420 Å, b = 8.875 Å, c = 8.859 Å, β = 124.45 °
Na ×4 at 0.8079 0.0597 0.7279; neighbours 7 O at 2.26–2.77 Å
Na ×4 at 0.1702 0.0745 0.7315; neighbours 8 O at 2.30–2.87 Å
Na ×4 at 0.2322 0.2577 0.4841; neighbours 6 O at 2.25–2.75 Å
Hf ×4 at 0.8986 0.7564 0.9395; neighbours 6 O at 1.95–2.20 Å
Ga ×4 at 0.1045 0.2570 0.0592; neighbours 6 O at 1.88–2.35 Å
Si ×4 at 0.1478 0.4056 0.7643; neighbours 4 O at 1.61–1.66 Å
Si ×4 at 0.0080 0.9565 0.7547; neighbours 4 O at 1.61–1.63 Å
S ×4 at 0.8546 0.3985 0.7493; neighbours 4 O at 1.45–1.48 Å
O ×4 at 0.1650 0.3627 0.9564; neighbours 1 Si at 1.61 Å, 1 Ga at 1.88 Å, 1 Na at 2.26 Å
O ×4 at 0.0822 0.0665 0.9284; neighbours 1 Si at 1.62 Å, 1 Ga at 1.97 Å, 2 Na at 2.55–2.75 Å
O ×4 at 0.9606 0.3544 0.8941; neighbours 1 S at 1.45 Å, 1 Ga at 2.03 Å
O ×4 at 0.8333 0.6309 0.0678; neighbours 1 S at 1.47 Å, 1 Hf at 2.20 Å, 1 Na at 2.64 Å
O ×4 at 0.9233 0.9422 0.0769; neighbours 1 Si at 1.63 Å, 1 Hf at 1.96 Å, 2 Na at 2.75 Å
O ×4 at 0.0367 0.6653 0.1001; neighbours 1 Si at 1.62 Å, 1 Hf at 1.95 Å, 1 Na at 2.87 Å
O ×4 at 0.7795 0.6823 0.2711; neighbours 1 S at 1.47 Å, 1 Ga at 2.35 Å, 3 Na at 2.40–2.74 Å
O ×4 at 0.0845 0.1410 0.2224; neighbours 1 Si at 1.61 Å, 1 Ga at 1.94 Å, 2 Na at 2.30–2.38 Å
O ×4 at 0.1580 0.4160 0.2440; neighbours 1 Si at 1.61 Å, 1 Ga at 1.96 Å, 2 Na at 2.25–2.40 Å
O ×4 at 0.2388 0.3175 0.7530; neighbours 1 Si at 1.66 Å, 1 Hf at 2.12 Å, 3 Na at 2.36–2.46 Å
O ×4 at 0.9275 0.8520 0.7719; neighbours 1 Si at 1.62 Å, 1 Hf at 1.97 Å, 2 Na at 2.48–2.75 Å
O ×4 at 0.8367 0.5617 0.7533; neighbours 1 S at 1.48 Å, 1 Hf at 2.20 Å, 2 Na at 2.47–2.64 Å
Volume 249.9 Å³ per formula unit, formation energy -2.617 eV/atom

---

### Na5Ga3HfSi3S3O24
Space group P1 (No. 1), 117 atoms in the conventional cell
Cell: a = 8.713 Å, b = 8.753 Å, c = 21.883 Å, α = 91.73 °, β = 90.87 °, γ = 119.68 °
Na: neighbours 5 to 9 O at 2.17–3.04 Å
Hf: neighbours 6 O at 1.95–2.29 Å
Ga: neighbours 5 to 6 O at 1.78–2.34 Å
Si: neighbours 4 O at 1.59–1.68 Å
S: neighbours 4 O at 1.43–1.51 Å
O: neighbours 0 to 1 S at 1.43–1.51 Å, 0 to 1 Ga at 1.78–2.34 Å, 0 to 3 Na at 2.17–3.04 Å, 0 to 1 Si at 1.59–1.68 Å, 0 to 1 Hf at 1.95–2.29 Å
Volume 482.8 Å³ per formula unit, formation energy -2.365 eV/atom

---

### Na8Ga2Hf2Si5SO24
Space group P1 (No. 1), 126 atoms in the conventional cell
Cell: a = 8.946 Å, b = 8.957 Å, c = 21.761 Å, α = 90.12 °, β = 90.22 °, γ = 119.65 °
Na: neighbours 6 to 9 O at 2.28–3.04 Å
Hf: neighbours 6 O at 1.93–2.32 Å
Ga: neighbours 5 to 6 O at 1.84–2.26 Å
Si: neighbours 4 O at 1.60–1.65 Å
S: neighbours 4 O at 1.45–1.49 Å
O: neighbours 0 to 1 Si at 1.60–1.65 Å, 0 to 1 Ga at 1.84–2.26 Å, 1 to 3 Na at 2.28–3.04 Å, 0 to 1 Hf at 1.93–2.32 Å, 0 to 1 S at 1.45–1.49 Å
Volume 505.1 Å³ per formula unit, formation energy -2.741 eV/atom

---

### Hf3Nb2Ga3
Space group P6_3/mcm (No. 193), 16 atoms in the conventional cell
Cell: a = 7.885 Å, c = 5.441 Å
Hf ×6 at 0.7550 0.7550 0.2500; neighbours 5 Ga at 2.74–2.98 Å, 4 Nb at 3.33 Å, 6 Hf at 3.34 Å
Nb ×4 at 0.6667 0.3333 0.0000; neighbours 2 Nb at 2.72 Å, 6 Ga at 2.77 Å, 6 Hf at 3.33 Å
Ga ×6 at 0.6022 0.0000 0.2500; neighbours 5 Hf at 2.74–2.98 Å, 4 Nb at 2.77 Å
Volume 146.5 Å³ per formula unit, formation energy -0.543 eV/atom